# Crystal structures (calculated, ±5 kJ/mol per atom)

LaH3O3
Space group P2_1/c (No. 14), 56 atoms in the conventional cell
Cell: a = 10.509 Å, b = 6.752 Å, c = 14.980 Å, β = 127.67 °
La ×4; neighbours 6 O at 2.35–2.47 Å
La ×4; neighbours 6 O at 2.38–2.47 Å
H ×4; neighbours 1 O at 0.97 Å
H ×4; neighbours 1 O at 0.96 Å
H ×4; neighbours 1 O at 0.96 Å
H ×4; neighbours 1 O at 0.96 Å
H ×4; neighbours 1 O at 0.97 Å
H ×4; neighbours 1 O at 0.97 Å
O ×4; neighbours 1 H at 0.97 Å, 2 La at 2.38–2.41 Å
O ×4; neighbours 1 H at 0.96 Å, 2 La at 2.45–2.47 Å
O ×4; neighbours 1 H at 0.96 Å, 2 La at 2.43–2.47 Å
O ×4; neighbours 1 H at 0.96 Å, 2 La at 2.46 Å
O ×4; neighbours 1 H at 0.97 Å, 2 La at 2.35–2.41 Å
O ×4; neighbours 1 H at 0.97 Å, 2 La at 2.40–2.42 Å
Volume 105.2 Å³ per formula unit, formation energy -1364 kJ/mol

---

Li5Mn2C2P2O14
Space group P-1 (No. 2), 50 atoms in the conventional cell
Cell: a = 7.823 Å, b = 8.224 Å, c = 8.390 Å, α = 87.83 °, β = 83.22 °, γ = 77.04 °
Li ×2; neighbours 3 O at 1.88–1.98 Å
Li ×2; neighbours 5 O at 1.93–2.46 Å
Li ×2; neighbours 4 O at 1.94–2.07 Å
Li ×2; neighbours 4 O at 1.98–2.06 Å
Li ×2; neighbours 4 O at 1.94–2.04 Å
Mn ×2; neighbours 6 O at 1.91–2.33 Å
Mn ×2; neighbours 6 O at 2.06–2.35 Å
P ×2; neighbours 4 O at 1.52–1.57 Å
P ×2; neighbours 4 O at 1.52–1.55 Å
C ×2; neighbours 3 O at 1.26–1.31 Å
C ×2; neighbours 3 O at 1.25–1.31 Å
O ×2; neighbours 1 C at 1.26 Å, 1 Li at 2.00 Å, 1 Mn at 2.35 Å
O ×2; neighbours 1 C at 1.28 Å, 1 Li at 1.88 Å, 1 Mn at 2.33 Å
O ×2; neighbours 1 C at 1.25 Å, 2 Li at 1.93–1.97 Å
O ×2; neighbours 1 C at 1.31 Å, 2 Li at 2.02–2.13 Å, 1 Mn at 2.18 Å
O ×2; neighbours 1 C at 1.29 Å, 3 Li at 1.94–1.98 Å
O ×2; neighbours 1 C at 1.31 Å, 1 Mn at 1.96 Å, 1 Li at 1.99 Å
O ×2; neighbours 1 P at 1.53 Å, 2 Li at 2.02–2.07 Å, 1 Mn at 2.19 Å
O ×2; neighbours 1 P at 1.52 Å, 1 Li at 1.94 Å, 1 Mn at 2.12 Å
O ×2; neighbours 1 P at 1.57 Å, 1 Mn at 1.91 Å, 1 Li at 2.02 Å
O ×2; neighbours 1 P at 1.55 Å, 1 Mn at 1.91 Å, 1 Li at 1.98 Å
O ×2; neighbours 1 P at 1.54 Å, 2 Li at 2.04–2.46 Å, 1 Mn at 2.14 Å
O ×2; neighbours 1 P at 1.52 Å, 1 Li at 1.99 Å, 1 Mn at 2.09 Å
O ×2; neighbours 1 P at 1.54 Å, 1 Mn at 1.97 Å, 1 Li at 2.07 Å
O ×2; neighbours 1 P at 1.53 Å, 1 Mn at 2.06 Å, 1 Li at 2.06 Å
Volume 261.2 Å³ per formula unit, formation energy -5500 kJ/mol

---

KLaPrSbO6
Space group P4_2/nnm (No. 134), 40 atoms in the conventional cell
Cell: a = 8.452 Å, c = 8.273 Å
K ×4; neighbours 12 O at 2.78–3.32 Å
La ×2; neighbours 8 O at 2.62 Å
La ×2; neighbours 12 O at 2.42–3.18 Å
Pr ×4; neighbours 6 O at 2.31 Å
Sb ×4; neighbours 6 O at 1.98–1.99 Å
O ×16; neighbours 1 Sb at 1.99 Å, 1 Pr at 2.31 Å, 2 La at 2.62–3.18 Å, 2 K at 2.78–3.32 Å
O ×8; neighbours 1 Sb at 1.98 Å, 1 Pr at 2.32 Å, 1 La at 2.42 Å, 2 K at 3.05 Å
Volume 147.7 Å³ per formula unit, formation energy -2707 kJ/mol

---

NbNi2
Space group P6_3/mmc (No. 194), 24 atoms in the conventional cell
Cell: a = 4.775 Å, c = 15.583 Å
Nb ×4; neighbours 12 Ni at 2.76–2.82 Å, 4 Nb at 2.91–3.00 Å
Nb ×4; neighbours 12 Ni at 2.80 Å, 4 Nb at 2.91–2.93 Å
Ni ×4; neighbours 6 Ni at 2.37–2.41 Å, 6 Nb at 2.79 Å
Ni ×6; neighbours 6 Ni at 2.37 Å, 6 Nb at 2.80–2.82 Å
Ni ×6; neighbours 6 Ni at 2.36–2.41 Å, 6 Nb at 2.76–2.80 Å
Volume 38.5 Å³ per formula unit, formation energy -58 kJ/mol

---

CoNi5N4
Space group Pmmn (No. 59), 20 atoms in the conventional cell
Cell: a = 5.796 Å, b = 8.611 Å, c = 4.009 Å
Co ×2; neighbours 4 N at 1.79–1.89 Å
Ni ×8; neighbours 3 N at 1.81–1.93 Å
Ni ×2; neighbours 2 N at 1.81 Å
N ×4; neighbours 1 Co at 1.79 Å, 3 Ni at 1.81 Å
N ×4; neighbours 1 Co at 1.89 Å, 4 Ni at 1.93 Å
Volume 100.0 Å³ per formula unit, formation energy 298 kJ/mol

---

Ba3MgNb2O8
Space group C2 (No. 5), 28 atoms in the conventional cell
Cell: a = 9.954 Å, b = 5.857 Å, c = 7.887 Å, β = 112.14 °
Ba ×2; neighbours 10 O at 2.77–3.05 Å
Ba ×4; neighbours 11 O at 2.79–3.16 Å
Mg ×2; neighbours 6 O at 2.02–2.14 Å
Nb ×4; neighbours 5 O at 1.89–2.13 Å
O ×4; neighbours 1 Nb at 2.01 Å, 1 Mg at 2.02 Å, 4 Ba at 2.77–3.02 Å
O ×4; neighbours 1 Nb at 1.89 Å, 1 Mg at 2.14 Å, 4 Ba at 2.90–3.02 Å
O ×4; neighbours 1 Nb at 1.97 Å, 1 Mg at 2.05 Å, 4 Ba at 2.79–3.07 Å
O ×4; neighbours 2 Nb at 1.95–2.13 Å, 4 Ba at 2.87–3.16 Å
Volume 212.9 Å³ per formula unit, formation energy -3854 kJ/mol

---

YAu2Al
Space group R-3m (No. 166), 12 atoms in the conventional cell
Cell: a = 4.477 Å, c = 13.556 Å
Y ×3; neighbours 8 Au at 2.99 Å, 6 Al at 3.43 Å, 6 Y at 4.48 Å
Al ×3; neighbours 6 Au at 2.69 Å, 6 Y at 3.43 Å
Au ×6; neighbours 3 Al at 2.69 Å, 3 Au at 2.97 Å, 4 Y at 2.99 Å
Volume 78.4 Å³ per formula unit, formation energy -276 kJ/mol

---

Li6HoB3O9
Space group P2_1/c (No. 14), 76 atoms in the conventional cell
Cell: a = 7.138 Å, b = 16.276 Å, c = 6.605 Å, β = 105.33 °
Li ×4; neighbours 4 O at 1.88–2.08 Å
Li ×4; neighbours 5 O at 1.97–2.14 Å
Li ×4; neighbours 4 O at 1.88–2.22 Å
Li ×4; neighbours 5 O at 1.93–2.29 Å
Li ×4; neighbours 5 O at 1.91–2.37 Å
Li ×4; neighbours 4 O at 1.84–1.93 Å
Ho ×4; neighbours 8 O at 2.28–2.51 Å
B ×4; neighbours 3 O at 1.36–1.39 Å
B ×4; neighbours 3 O at 1.35–1.39 Å
B ×4; neighbours 3 O at 1.37–1.38 Å
O ×4; neighbours 1 B at 1.38 Å, 3 Li at 1.90–2.23 Å, 1 Ho at 2.36 Å
O ×4; neighbours 1 B at 1.39 Å, 3 Li at 1.93–2.09 Å, 1 Ho at 2.35 Å
O ×4; neighbours 1 B at 1.36 Å, 4 Li at 1.88–2.37 Å
O ×4; neighbours 1 B at 1.35 Å, 4 Li at 1.86–2.04 Å
O ×4; neighbours 1 B at 1.39 Å, 2 Li at 2.08–2.22 Å, 2 Ho at 2.31–2.51 Å
O ×4; neighbours 1 B at 1.38 Å, 1 Li at 2.04 Å, 2 Ho at 2.28–2.35 Å
O ×4; neighbours 1 B at 1.37 Å, 4 Li at 1.88–2.29 Å
O ×4; neighbours 1 B at 1.38 Å, 3 Li at 1.97–2.14 Å, 1 Ho at 2.36 Å
O ×4; neighbours 1 B at 1.38 Å, 3 Li at 1.84–2.04 Å, 1 Ho at 2.40 Å
Volume 185.0 Å³ per formula unit, formation energy -5085 kJ/mol